# Lowest-energy products of mixtures of solids, 0 K (computed)

TcCl4 + PmCl3: no products of lower energy found
DyF3 + Cu: no products of lower energy found
Ce2S3 + 3 Eu → 2 Ce + 3 EuS   -59 ± 6 kcal/mol
MnO + Mo: no products of lower energy found
LuN + Ge3N4: no products of lower energy found
PbS + BeS: no products of lower energy found
2 PaCl5 + 5 Sr → 2 Pa + 5 SrCl2   -433 ± 8 kcal/mol
SrF2 + HgF2: no products of lower energy found
3 PdS2 + 4 Cr → 3 Pd + 2 Cr2S3   -144 ± 10 kcal/mol
IrF4 + VF5: no products of lower energy found